## Relaxed crystal structures (calculated, ±0.05 eV/atom)

### Rb6Co2O7
Space group P2_1/c (No. 14), 30 atoms in the conventional cell
Cell: a = 6.809 Å, b = 9.378 Å, c = 11.408 Å, β = 124.67 °
Rb ×4 at 0.5833 0.7932 0.2126; neighbours 7 O at 2.83–3.62 Å
Rb ×4 at 0.9454 0.6478 0.5748; neighbours 7 O at 2.84–3.68 Å
Rb ×4 at 0.1945 0.5260 0.9392; neighbours 6 O at 2.74–3.30 Å
Co ×4 at 0.3179 0.8606 0.8660; neighbours 4 O at 1.78–1.85 Å
O ×2 at 0.5000 0.0000 0.0000; neighbours 2 Co at 1.85 Å, 4 Rb at 2.90–2.98 Å
O ×4 at 0.7417 0.0886 0.3015; neighbours 1 Co at 1.78 Å, 5 Rb at 2.76–3.04 Å
O ×4 at 0.4983 0.2946 0.0705; neighbours 1 Co at 1.78 Å, 6 Rb at 2.74–3.68 Å
O ×4 at 0.9525 0.3375 0.6436; neighbours 1 Co at 1.79 Å, 7 Rb at 2.88–3.62 Å
Volume 299.6 Å³ per formula unit, formation energy -1.429 eV/atom

### LuNi5Sn
Space group Pnma (No. 62), 28 atoms in the conventional cell
Cell: a = 7.938 Å, b = 4.804 Å, c = 10.133 Å
Lu ×4 at 0.2477 0.7500 0.0606; neighbours 15 Ni at 2.75–3.24 Å, 4 Sn at 3.15–3.27 Å
Ni ×4 at 0.9125 0.7500 0.9823; neighbours 8 Ni at 2.43–3.00 Å, 1 Sn at 2.68 Å, 3 Lu at 2.75–2.78 Å
Ni ×4 at 0.1892 0.2500 0.2442; neighbours 7 Ni at 2.39–2.56 Å, 2 Sn at 2.70 Å, 3 Lu at 3.07–3.24 Å
Ni ×4 at 0.5483 0.7500 0.9031; neighbours 5 Ni at 2.47–3.00 Å, 3 Sn at 2.51–2.87 Å, 3 Lu at 2.87–2.92 Å
Ni ×8 at 0.0652 0.0016 0.8091; neighbours 7 Ni at 2.39–2.47 Å, 2 Sn at 2.65–2.67 Å, 3 Lu at 3.06–3.17 Å
Sn ×4 at 0.6409 0.7500 0.1399; neighbours 10 Ni at 2.51–2.87 Å, 4 Lu at 3.15–3.27 Å
Volume 96.6 Å³ per formula unit, formation energy -0.405 eV/atom